# Mixtures of solids and their lowest-energy products at 0 K (computed)

3 La2Te3 + 2 CrTe3 = Cr2Te3 + 6 LaTe2
Formation energies (eV): La2Te3 -9.14; CrTe3 -0.92; Cr2Te3 -1.77; LaTe2 -4.81.
ΔE = 1×(-1.77) + 6×(-4.81) − 3×(-9.14) − 2×(-0.92) = -1.37 ± 0.7 eV

BaO + Na: no products of lower energy found

* * *

PtF4 + 4 Hg → Pt + 2 Hg2F2   -89 ± 4 kcal/mol
CuCl2 + YCl3: no products of lower energy found
SiI4 + GeI4: no products of lower energy found
VCl5 + GaCl3: no products of lower energy found
3 FeCl3 + Ru → 3 FeCl2 + RuCl3   -16 ± 6 kcal/mol
TbI3 + Th: no products of lower energy found

* * *

3 CsF + FeF3 = Cs3FeF6
Formation energies (kJ/mol): CsF −555; FeF3 −997; Cs3FeF6 −2802.
ΔE = 1×(−2802) − 3×(−555) − 1×(−997) = −140 ± 7 kJ/mol

As2Te3 + OsTe2 = 5 Te + OsAs2
Formation energies (kJ/mol): As2Te3 −3.9; OsTe2 −49.5; Te 0.0; OsAs2 −82.5.
ΔE = 5×(0.0) + 1×(−82.5) − 1×(−3.9) − 1×(−49.5) ≈ −29 ± 30 kJ/mol

ZrF4 + Au: no products of lower energy found

HoF3 + TaF5: no products of lower energy found

ZrTe2 + PbTe: no products of lower energy found

OsS2 + Th = Os + ThS2
Formation energies (kJ/mol): OsS2 −139; Th 0; Os 0; ThS2 −667.
ΔE = 1×(0) + 1×(−667) − 1×(−139) − 1×(0) = −528 ± 30 kJ/mol

MnCl2 + CaCl2: no products of lower energy found

Dy2O3 + Ac2O3: no products of lower energy found

WO3 + IrO2: no products of lower energy found

Ce2Te3 + Hg: no products of lower energy found